Relaxed crystal structures (calculated, ±0.05 eV per atom)

ZnH2BPO6
Space group Pbcn (No. 60), 88 atoms in the conventional cell
Cell: a = 9.120 Å, b = 8.933 Å, c = 10.575 Å
Zn ×4 at 0.0000 0.8612 0.7500; neighbours 4 O at 1.93 Å
Zn ×4 at 0.5000 0.8754 0.7500; neighbours 4 O at 1.94–1.96 Å
B ×8 at 0.7414 0.4735 0.5784; neighbours 4 O at 1.46 Å
P ×8 at 0.7352 0.7734 0.9269; neighbours 4 O at 1.52–1.54 Å
H ×8 at 0.5421 0.5875 0.6126; neighbours 1 O at 0.97 Å
H ×8 at 0.8347 0.5949 0.7245; neighbours 1 O at 0.98 Å
O ×8 at 0.8533 0.7378 0.8302; neighbours 1 P at 1.52 Å, 1 Zn at 1.93 Å
O ×8 at 0.5956 0.4959 0.6322; neighbours 1 H at 0.97 Å, 1 B at 1.46 Å, 1 Zn at 1.94 Å
O ×8 at 0.5836 0.7407 0.8748; neighbours 1 P at 1.52 Å, 1 Zn at 1.94 Å
O ×8 at 0.8558 0.5086 0.6703; neighbours 1 H at 0.98 Å, 1 B at 1.46 Å, 1 Zn at 1.96 Å
O ×8 at 0.7397 0.8135 0.5513; neighbours 1 B at 1.47 Å, 1 P at 1.54 Å
O ×8 at 0.7469 0.9412 0.9605; neighbours 1 B at 1.46 Å, 1 P at 1.54 Å
Volume 107.7 Å³ per formula unit, formation energy -23.35 eV per formula unit

PbH4B8O15
Space group P2_1/c (No. 14), 112 atoms in the conventional cell
Cell: a = 7.860 Å, b = 13.792 Å, c = 12.630 Å, β = 128.20 °
B ×4 at 0.3877 0.5332 0.1276; neighbours 3 O at 1.36 Å
B ×4 at 0.1853 0.6774 0.9922; neighbours 4 O at 1.45–1.51 Å
B ×4 at 0.4485 0.6847 0.2524; neighbours 4 O at 1.45–1.51 Å
B ×4 at 0.8198 0.7474 0.8875; neighbours 3 O at 1.35–1.37 Å
B ×4 at 0.1193 0.8011 0.1166; neighbours 4 O at 1.45–1.50 Å
B ×4 at 0.2929 0.7586 0.3555; neighbours 3 O at 1.35–1.37 Å
B ×4 at 0.1792 0.9285 0.9977; neighbours 3 O at 1.36 Å
B ×4 at 0.9483 0.9238 0.7471; neighbours 3 O at 1.36 Å
H ×4 at 0.5493 0.4142 0.2165; neighbours 1 O at 0.97 Å
H ×4 at 0.3910 0.0304 0.1072; neighbours 1 O at 0.99 Å
H ×4 at 0.7245 0.8918 0.5513; neighbours 1 O at 0.97 Å
H ×4 at 0.9438 0.0261 0.6388; neighbours 1 O at 0.99 Å
Pb ×4 at 0.7353 0.6646 0.6246; neighbours 9 O at 2.52–2.94 Å
O ×4 at 0.4342 0.4378 0.1262; neighbours 1 H at 0.97 Å, 1 B at 1.37 Å
O ×4 at 0.2342 0.5748 0.0067; neighbours 2 B at 1.36–1.45 Å
O ×4 at 0.4882 0.5829 0.2452; neighbours 2 B at 1.36–1.45 Å
O ×4 at 0.2342 0.7127 0.1216; neighbours 3 B at 1.50 Å
O ×4 at 0.4343 0.6971 0.3609; neighbours 2 B at 1.37–1.45 Å, 1 Pb at 2.67 Å
O ×4 at 0.6146 0.7464 0.2720; neighbours 2 B at 1.35–1.45 Å, 1 Pb at 2.84 Å
O ×4 at 0.3189 0.7322 0.9711; neighbours 2 B at 1.35–1.45 Å, 1 Pb at 2.94 Å
O ×4 at 0.9564 0.6895 0.8830; neighbours 2 B at 1.37–1.45 Å, 1 Pb at 2.60 Å
O ×4 at 0.8900 0.7924 0.0053; neighbours 2 B at 1.37–1.45 Å, 1 Pb at 2.52 Å
O ×4 at 0.1362 0.8061 0.2381; neighbours 2 B at 1.37–1.46 Å, 1 Pb at 2.56 Å
O ×4 at 0.2155 0.8880 0.1083; neighbours 2 B at 1.36–1.46 Å
O ×4 at 0.3044 0.0052 0.0142; neighbours 1 H at 0.99 Å, 1 B at 1.37 Å, 1 Pb at 2.71 Å
O ×4 at 0.0198 0.8930 0.8714; neighbours 2 B at 1.37 Å
O ×4 at 0.7903 0.8669 0.6412; neighbours 1 H at 0.97 Å, 1 B at 1.38 Å, 1 Pb at 2.81 Å
O ×4 at 0.0338 0.0040 0.7332; neighbours 1 H at 0.99 Å, 1 B at 1.36 Å, 1 Pb at 2.72 Å
Volume 269.0 Å³ per formula unit, formation energy -64.27 eV per formula unit

Pb2H2B5O11
Space group P2_1/c (No. 14), 80 atoms in the conventional cell
Cell: a = 6.567 Å, b = 11.397 Å, c = 12.879 Å, β = 119.98 °
B ×4 at 0.7823 0.2136 0.4669; neighbours 3 O at 1.34–1.37 Å
B ×4 at 0.2739 0.0034 0.7705; neighbours 3 O at 1.35–1.37 Å
B ×4 at 0.5102 0.8129 0.2166; neighbours 4 O at 1.45–1.49 Å
B ×4 at 0.1555 0.7826 0.7064; neighbours 4 O at 1.44–1.51 Å
B ×4 at 0.0560 0.1929 0.6920; neighbours 4 O at 1.45–1.52 Å
H ×4 at 0.8092 0.9410 0.4983; neighbours 1 O at 0.97 Å
H ×4 at 0.7743 0.4708 0.4486; neighbours 1 O at 0.98 Å
Pb ×4 at 0.3615 0.2711 0.5286; neighbours 8 O at 2.35–2.92 Å
Pb ×4 at 0.2985 0.4704 0.8166; neighbours 7 O at 2.39–3.01 Å
O ×4 at 0.7366 0.7781 0.3164; neighbours 2 B at 1.45 Å, 1 Pb at 2.45 Å
O ×4 at 0.6721 0.3127 0.2500; neighbours 2 B at 1.46 Å, 2 Pb at 2.66–2.72 Å
O ×4 at 0.8358 0.2112 0.5820; neighbours 2 B at 1.34–1.45 Å, 1 Pb at 2.92 Å
O ×4 at 0.0539 0.2594 0.7876; neighbours 2 B at 1.44 Å, 2 Pb at 2.75–2.81 Å
O ×4 at 0.5190 0.9345 0.1776; neighbours 2 B at 1.37–1.49 Å, 1 Pb at 3.01 Å
O ×4 at 0.0632 0.0616 0.7146; neighbours 2 B at 1.37–1.52 Å, 1 Pb at 2.44 Å
O ×4 at 0.4505 0.7339 0.1144; neighbours 2 B at 1.37–1.48 Å, 2 Pb at 2.71–2.73 Å
O ×4 at 0.0650 0.8031 0.5745; neighbours 2 B at 1.36–1.51 Å, 1 Pb at 2.57 Å
O ×4 at 0.3453 0.4344 0.0100; neighbours 1 H at 0.97 Å, 3 Pb at 2.35–2.53 Å
O ×4 at 0.2903 0.8855 0.7768; neighbours 2 B at 1.35–1.48 Å, 1 Pb at 2.74 Å
O ×4 at 0.9164 0.4965 0.5218; neighbours 1 H at 0.98 Å, 1 O at 1.46 Å
Volume 208.7 Å³ per formula unit, formation energy -42.36 eV per formula unit

RbH8B6O8
Space group P2_1/c (No. 14), 92 atoms in the conventional cell
Cell: a = 8.895 Å, b = 12.252 Å, c = 8.597 Å, β = 118.81 °
Rb ×4 at 0.8515 0.4773 0.7084; neighbours 9 O at 2.91–3.28 Å
B ×4 at 0.5061 0.5450 0.1887; neighbours 1 O at 1.45 Å, 5 B at 1.76–1.80 Å
B ×4 at 0.3773 0.5738 0.8142; neighbours 1 O at 1.45 Å, 5 B at 1.77–1.81 Å
B ×4 at 0.3931 0.4224 0.0805; neighbours 1 O at 1.44 Å, 5 B at 1.79–1.81 Å
B ×4 at 0.3157 0.4417 0.8484; neighbours 1 O at 1.43 Å, 5 B at 1.77–1.80 Å
B ×4 at 0.3136 0.5533 0.9830; neighbours 1 O at 1.43 Å, 5 B at 1.78–1.81 Å
B ×4 at 0.5074 0.1370 0.4751; neighbours 1 O at 1.45 Å, 5 B at 1.76–1.81 Å
H ×4 at 0.6484 0.6135 0.4151; neighbours 1 O at 0.97 Å
H ×4 at 0.3381 0.6808 0.6200; neighbours 1 O at 0.97 Å
H ×4 at 0.3689 0.3176 0.2499; neighbours 1 O at 0.98 Å
H ×4 at 0.1485 0.3225 0.7344; neighbours 1 O at 0.97 Å
H ×4 at 0.1228 0.6597 0.9069; neighbours 1 O at 0.97 Å
H ×4 at 0.5193 0.2984 0.5420; neighbours 1 O at 0.97 Å
H ×4 at 0.1089 0.6998 0.6564; neighbours 1 O at 0.99 Å
H ×4 at 0.1783 0.2665 0.9817; neighbours 1 O at 1.00 Å
O ×4 at 0.0532 0.7491 0.7050; neighbours 1 H at 0.99 Å, 1 O at 1.45 Å, 1 Rb at 2.91 Å
O ×4 at 0.1247 0.2152 0.8793; neighbours 1 H at 1.00 Å, 1 O at 1.45 Å, 1 Rb at 3.04 Å
O ×4 at 0.5313 0.5873 0.3568; neighbours 1 H at 0.97 Å, 1 B at 1.45 Å, 2 Rb at 3.27 Å
O ×4 at 0.2704 0.6322 0.6517; neighbours 1 H at 0.97 Å, 1 B at 1.45 Å, 1 Rb at 3.05 Å
O ×4 at 0.2959 0.3557 0.1386; neighbours 1 H at 0.98 Å, 1 B at 1.44 Å, 1 Rb at 3.05 Å
O ×4 at 0.1628 0.3970 0.7068; neighbours 1 H at 0.97 Å, 1 B at 1.43 Å, 1 Rb at 2.95 Å
O ×4 at 0.1579 0.5922 0.9732; neighbours 1 H at 0.97 Å, 1 B at 1.43 Å, 2 Rb at 2.91–2.93 Å
O ×4 at 0.5142 0.2528 0.4467; neighbours 1 H at 0.97 Å, 1 B at 1.45 Å
Volume 205.3 Å³ per formula unit, formation energy -26.81 eV per formula unit

Rb2H6B10O19
Space group P-1 (No. 2), 74 atoms in the conventional cell
Cell: a = 7.557 Å, b = 9.238 Å, c = 11.919 Å, α = 99.10 °, β = 106.25 °, γ = 91.29 °
Rb ×2 at 0.0876 0.2679 0.7892; neighbours 12 O at 2.91–3.74 Å
Rb ×2 at 0.5134 0.9523 0.7435; neighbours 10 O at 2.73–3.51 Å
B ×2 at 0.0002 0.8543 0.7322; neighbours 4 O at 1.46 Å
B ×2 at 0.1809 0.9458 0.9397; neighbours 3 O at 1.36–1.38 Å
B ×2 at 0.0074 0.7540 0.5273; neighbours 3 O at 1.35–1.39 Å
B ×2 at 0.1776 0.0467 0.4436; neighbours 3 O at 1.34–1.38 Å
B ×2 at 0.0449 0.2525 0.0993; neighbours 3 O at 1.35–1.38 Å
B ×2 at 0.3672 0.8305 0.4424; neighbours 3 O at 1.34–1.39 Å
B ×2 at 0.5788 0.3350 0.9357; neighbours 3 O at 1.35–1.38 Å
B ×2 at 0.2265 0.4819 0.0971; neighbours 3 O at 1.34–1.38 Å
B ×2 at 0.4182 0.3537 0.5273; neighbours 3 O at 1.35–1.39 Å
B ×2 at 0.5969 0.3347 0.7326; neighbours 4 O at 1.46 Å
H ×2 at 0.4056 0.5585 0.7156; neighbours 1 O at 0.98 Å
H ×2 at 0.1392 0.5817 0.4727; neighbours 1 O at 0.97 Å
H ×2 at 0.2645 0.6787 0.7174; neighbours 1 O at 0.98 Å
H ×2 at 0.4397 0.6902 0.9047; neighbours 1 O at 0.99 Å
H ×2 at 0.2645 0.3882 0.3693; neighbours 1 O at 0.97 Å
H ×2 at 0.6319 0.8813 0.0017; neighbours 1 O at 0.98 Å
O ×2 at 0.0900 0.8443 0.9812; neighbours 2 B at 1.38 Å, 1 Rb at 3.64 Å
O ×2 at 0.1526 0.9443 0.8219; neighbours 2 B at 1.36–1.47 Å, 2 Rb at 3.11 Å
O ×2 at 0.0758 0.7627 0.6459; neighbours 2 B at 1.35–1.47 Å, 1 Rb at 3.51 Å
O ×2 at 0.0565 0.6558 0.4453; neighbours 1 H at 0.97 Å, 1 B at 1.36 Å, 1 Rb at 2.91 Å
O ×2 at 0.1174 0.1481 0.5206; neighbours 2 B at 1.38 Å, 1 Rb at 3.29 Å
O ×2 at 0.1285 0.0459 0.3263; neighbours 2 B at 1.34–1.46 Å, 2 Rb at 3.05–3.20 Å
O ×2 at 0.0982 0.2443 0.2160; neighbours 2 B at 1.35–1.47 Å, 1 Rb at 3.45 Å
O ×2 at 0.3852 0.6512 0.7609; neighbours 2 H at 0.98 Å, 1 Rb at 2.98 Å
O ×2 at 0.4848 0.7348 0.9895; neighbours 1 H at 0.99 Å, 1 B at 1.36 Å, 1 Rb at 3.56 Å
O ×2 at 0.2951 0.9487 0.4963; neighbours 2 B at 1.38 Å, 1 Rb at 2.94 Å
O ×2 at 0.2912 0.4256 0.4536; neighbours 1 H at 0.97 Å, 1 B at 1.37 Å
O ×2 at 0.1170 0.3547 0.0487; neighbours 2 B at 1.37 Å, 1 Rb at 3.01 Å
O ×2 at 0.5161 0.2822 0.8181; neighbours 2 B at 1.35–1.46 Å, 2 Rb at 3.03–3.16 Å
O ×2 at 0.2567 0.5480 0.2104; neighbours 2 B at 1.34–1.47 Å, 1 Rb at 3.14 Å
O ×2 at 0.4513 0.3938 0.6453; neighbours 2 B at 1.35–1.47 Å
O ×2 at 0.3246 0.7895 0.3246; neighbours 2 B at 1.34–1.46 Å, 2 Rb at 2.98–3.03 Å
O ×2 at 0.7016 0.9531 0.9758; neighbours 1 H at 0.98 Å, 1 B at 1.36 Å, 2 Rb at 2.73–3.74 Å
O ×2 at 0.4943 0.7603 0.5201; neighbours 2 B at 1.39 Å, 1 Rb at 2.92 Å
O ×2 at 0.7001 0.4583 0.9808; neighbours 2 B at 1.38 Å, 1 Rb at 3.41 Å
Volume 393.4 Å³ per formula unit, formation energy -86.81 eV per formula unit

RbH8B6O7
Space group C2/c (No. 15), 176 atoms in the conventional cell
Cell: a = 13.302 Å, b = 9.143 Å, c = 13.267 Å, β = 106.67 °
Rb ×8 at 0.3586 0.1403 0.2083; neighbours 10 O at 2.87–3.26 Å
B ×8 at 0.4332 0.6307 0.1188; neighbours 1 O at 1.44 Å, 5 B at 1.78–1.81 Å
B ×8 at 0.5024 0.4730 0.1838; neighbours 1 O at 1.43 Å, 5 B at 1.78–1.80 Å
B ×8 at 0.5748 0.6318 0.1652; neighbours 1 O at 1.44 Å, 5 B at 1.77–1.81 Å
B ×8 at 0.5030 0.7890 0.1837; neighbours 1 O at 1.44 Å, 5 B at 1.78–1.80 Å
B ×8 at 0.8862 0.0357 0.2136; neighbours 1 O at 1.43 Å, 5 B at 1.77–1.79 Å
B ×8 at 0.3863 0.7294 0.2115; neighbours 1 O at 1.44 Å, 5 B at 1.77–1.80 Å
H ×8 at 0.8680 0.0346 0.9794; neighbours 1 O at 0.98 Å
H ×8 at 0.5383 0.3364 0.0800; neighbours 1 O at 0.97 Å
H ×8 at 0.6279 0.7092 0.0473; neighbours 1 O at 0.97 Å
H ×8 at 0.5515 0.9222 0.0883; neighbours 1 O at 0.98 Å
H ×8 at 0.2501 0.8033 0.1092; neighbours 1 O at 0.97 Å
H ×8 at 0.7674 0.9103 0.2370; neighbours 1 O at 0.98 Å
H ×8 at 0.3016 0.0518 0.9371; neighbours 1 O at 0.98 Å
H ×8 at 0.3995 0.0081 0.0358; neighbours 1 O at 0.98 Å
O ×8 at 0.3776 0.6339 0.0084; neighbours 1 H at 0.98 Å, 1 B at 1.44 Å
O ×8 at 0.5041 0.3331 0.1356; neighbours 1 H at 0.97 Å, 1 B at 1.43 Å, 2 Rb at 2.93–2.97 Å
O ×8 at 0.1400 0.1267 0.0951; neighbours 1 H at 0.97 Å, 1 B at 1.44 Å, 1 Rb at 2.87 Å
O ×8 at 0.5035 0.9270 0.1318; neighbours 1 H at 0.98 Å, 1 B at 1.44 Å, 2 Rb at 3.07–3.11 Å
O ×8 at 0.2912 0.8150 0.1820; neighbours 1 H at 0.97 Å, 1 B at 1.44 Å, 2 Rb at 3.10–3.21 Å
O ×8 at 0.7900 0.9552 0.1803; neighbours 1 H at 0.98 Å, 1 B at 1.43 Å, 2 Rb at 3.01–3.26 Å
O ×8 at 0.3638 0.0880 0.9906; neighbours 2 H at 0.98 Å, 1 Rb at 2.95 Å
Volume 193.2 Å³ per formula unit, formation energy -27.95 eV per formula unit